## Crystal structure (computed, ±3 kJ/mol per atom)

### TiO2
Space group R3 (No. 146), 36 atoms in the conventional cell
Cell: a = 5.959 Å, c = 13.957 Å
Ti ×3; neighbours 4 O at 1.80–1.95 Å
Ti ×9; neighbours 6 O at 1.74–2.24 Å, 2 Ti at 2.80 Å
O ×9; neighbours 3 Ti at 1.80–2.24 Å
O ×3; neighbours 4 Ti at 1.95–2.09 Å
O ×3; neighbours 3 Ti at 1.95 Å
O ×9; neighbours 2 Ti at 1.74–1.93 Å
Volume 35.8 Å³ per formula unit, formation energy -890 kJ/mol